## Crystal structures (computed, machine-learned potential, ±1.2 kcal/mol per atom)

### CeAuGa3
Space group I4mm (No. 107), 10 atoms in the conventional cell
Cell: a = 4.306 Å, c = 10.642 Å
Ce ×2; neighbours 12 Ga at 3.20–3.54 Å, 5 Au at 3.38–3.85 Å, 4 Ce at 4.31 Å
Ga ×4; neighbours 2 Au at 2.53 Å, 6 Ga at 2.64–3.04 Å, 4 Ce at 3.31–3.54 Å
Ga ×2; neighbours 1 Au at 2.46 Å, 4 Ga at 2.64 Å, 4 Ce at 3.20 Å
Au ×2; neighbours 5 Ga at 2.46–2.53 Å, 5 Ce at 3.38–3.85 Å
Volume 98.6 Å³ per formula unit, formation energy -83 kcal/mol

### Ce2AuGe6
Space group Cm (No. 8), 18 atoms in the conventional cell
Cell: a = 21.866 Å, b = 4.059 Å, c = 4.352 Å, β = 90.44 °
Ce ×2; neighbours 10 Ge at 3.05–3.26 Å, 6 Ce at 4.06–4.35 Å
Ce ×2; neighbours 4 Au at 3.15–3.35 Å, 10 Ge at 3.17–3.88 Å, 6 Ce at 4.06–4.35 Å
Ge ×2; neighbours 2 Au at 2.48–2.72 Å, 3 Ge at 2.48–2.60 Å, 2 Ce at 3.39 Å
Ge ×2; neighbours 3 Ge at 2.48–2.61 Å, 2 Ce at 3.05 Å
Ge ×2; neighbours 3 Ge at 2.46–2.60 Å, 2 Au at 2.60 Å, 2 Ce at 3.21–3.88 Å
Ge ×2; neighbours 3 Ge at 2.46–2.61 Å, 2 Ce at 3.10 Å
Ge ×2; neighbours 1 Au at 2.49 Å, 2 Ge at 2.52 Å, 6 Ce at 3.17–3.26 Å
Ge ×2; neighbours 2 Ge at 2.52 Å, 6 Ce at 3.10–3.46 Å
Au ×2; neighbours 5 Ge at 2.48–2.72 Å, 4 Ce at 3.15–3.35 Å
Volume 193.1 Å³ per formula unit, formation energy -105 kcal/mol